# Crystal structure (calculated, from a machine-learned potential, ±0.03 eV per atom)

Ti2SiS2O12
Space group Cc (No. 9), 204 atoms in the conventional cell
Cell: a = 14.722 Å, b = 8.517 Å, c = 21.769 Å, β = 90.16 °
Ti ×4 at 0.5065 0.5135 0.3574
Ti ×4 at 0.0076 0.9993 0.6404
Ti ×4 at 0.6698 0.9968 0.6932
Ti ×4 at 0.6610 0.0173 0.9748
Ti ×4 at 0.3359 0.0075 0.0263
Ti ×4 at 0.3330 0.0019 0.3093
Si ×4 at 0.6447 0.6464 0.2517
Si ×4 at 0.6702 0.7142 0.5834
Si ×4 at 0.4736 0.1446 0.9174
S ×4 at 0.4992 0.2200 0.2477
S ×4 at 0.3572 0.6447 0.2484
S ×4 at 0.5242 0.1437 0.5813
S ×4 at 0.8083 0.1396 0.5871
S ×4 at 0.3357 0.7224 0.9159
S ×4 at 0.1928 0.1464 0.9171
O ×4 at 0.5311 0.3243 0.2956
O ×4 at 0.9016 0.0659 0.3002
O ×4 at 0.5857 0.6219 0.3140
O ×4 at 0.4838 0.6968 0.6897
O ×4 at 0.0850 0.9230 0.6949
O ×4 at 0.3994 0.3948 0.6904
O ×4 at 0.6782 0.8280 0.6419
O ×4 at 0.5782 0.0957 0.6341
O ×4 at 0.7667 0.1136 0.6476
O ×4 at 0.6467 0.1819 0.0228
O ×4 at 0.7583 0.9388 0.0389
O ×4 at 0.5738 0.8772 0.0237
O ×4 at 0.3568 0.8140 0.9709
O ×4 at 0.2323 0.0545 0.9677
O ×4 at 0.4161 0.1136 0.9788
O ×4 at 0.2978 0.1776 0.3668
O ×4 at 0.4237 0.9373 0.3600
O ×4 at 0.2429 0.8756 0.3598
O ×4 at 0.4186 0.3526 0.3950
O ×4 at 0.4785 0.6657 0.4094
O ×4 at 0.0985 0.9070 0.4100
O ×4 at 0.5850 0.5961 0.5920
O ×4 at 0.5006 0.3107 0.5864
O ×4 at 0.9020 0.0855 0.5874
O ×4 at 0.5662 0.9058 0.7394
O ×4 at 0.6591 0.1695 0.7411
O ×4 at 0.7616 0.9074 0.7490
O ×4 at 0.7671 0.1020 0.9291
O ×4 at 0.6943 0.8128 0.9314
O ×4 at 0.5747 0.0682 0.9214
O ×4 at 0.2610 0.8840 0.0717
O ×4 at 0.3056 0.1881 0.0772
O ×4 at 0.4397 0.9480 0.0812
O ×4 at 0.4118 0.1473 0.2640
O ×4 at 0.3594 0.8159 0.2559
O ×4 at 0.2388 0.0539 0.2587
Volume 227.5 Å³ per formula unit, formation energy -40.54 eV per formula unit

---

# Crystal structures (±5 kJ/mol per atom)

Ba2LaSbO6
Space group Pn-3 (No. 201), 40 atoms in the conventional cell, origin choice 2
Cell: a = 8.611 Å
Ba ×2 at 0.2500 0.2500 0.2500
Ba ×6 at 0.7500 0.7500 0.2500
La ×4 at 0.5000 0.5000 0.5000
Sb ×4 at 0.0000 0.0000 0.0000
O ×24 at 0.9830 0.0185 0.2289
Volume 159.6 Å³ per formula unit, formation energy -2839 kJ/mol
Same arrangement of atoms: Ba2DyBiO6, Ba2CeNbO6, Ba2PrBiO6, Ba2SmWO6

---

Pr2Ni3P4
Space group P-4m2 (No. 115), 9 atoms in the conventional cell
Cell: a = 3.951 Å, c = 9.176 Å
Pr ×2 at 0.5000 0.0000 0.7638
Ni ×1 at 0.0000 0.0000 0.5000
Ni ×1 at 0.0000 0.0000 0.0000
Ni ×1 at 0.5000 0.5000 0.5000
P ×2 at 0.0000 0.5000 0.8775
P ×2 at 0.5000 0.0000 0.3739
Volume 143.3 Å³ per formula unit, formation energy -963 kJ/mol

---

DyPt2Ge2
Space group C2/m (No. 12), 10 atoms in the conventional cell
Cell: a = 5.658 Å, b = 6.773 Å, c = 5.402 Å, β = 118.55 °
Dy ×2 at 0.5000 0.5000 0.0000
Ge ×4 at 0.5957 0.0000 0.2627
Pt ×4 at 0.5000 0.2855 0.5000
Volume 90.9 Å³ per formula unit, formation energy -430 kJ/mol

---

LiSmGe2
Space group Pnma (No. 62), 16 atoms in the conventional cell
Cell: a = 7.786 Å, b = 3.890 Å, c = 10.437 Å
Li ×4 at 0.9875 0.7500 0.8937
Sm ×4 at 0.6366 0.7500 0.1367
Ge ×4 at 0.7302 0.7500 0.4363
Ge ×4 at 0.6541 0.7500 0.8138
Volume 79.0 Å³ per formula unit, formation energy -280 kJ/mol